Mixtures of solids and their lowest-energy products at 0 K (computed)

Pr2Te3 + Lu2Te3: no products of lower energy found
PdTe2 + Na2Te: no products of lower energy found
HgCl2 + AuCl3: no products of lower energy found
Cr2S3 + Bi: no products of lower energy found
PdTe2 + Sm2Te3: no products of lower energy found
Tm2Se3 + 3 Sr = 2 Tm + 3 SrSe   -349 ± 30 kJ/mol

---

Hg2Br2 + Bi: no products of lower energy found
Rh2Se3 + ThSe2: no products of lower energy found
HoN + ErN: no products of lower energy found
Rh2O3 + 2 Cr = 2 Rh + Cr2O3   -7.46 ± 0.14 eV